Crystal structures (calculated, from a machine-learned potential, ±5 kJ/mol per atom)

### Hg3Cl4O
Space group P2_13 (No. 198), 32 atoms in the conventional cell
Cell: a = 9.164 Å
Hg ×12 at 0.2697 0.8230 0.0165; neighbours 1 O at 2.04 Å, 5 Cl at 2.29–3.15 Å
Cl ×12 at 0.1957 0.9770 0.8336; neighbours 3 Hg at 2.29–3.15 Å
Cl ×4 at 0.5721 0.9279 0.0721; neighbours 6 Hg at 2.98–3.04 Å
O ×4 at 0.8213 0.8213 0.8213; neighbours 3 Hg at 2.04 Å
Volume 192.4 Å³ per formula unit, formation energy -559 kJ/mol

---

### Cs2CaO2
Space group Pbcn (No. 60), 20 atoms in the conventional cell
Cell: a = 11.313 Å, b = 6.659 Å, c = 6.442 Å
Cs ×8 at 0.8426 0.3859 0.5764; neighbours 5 O at 2.88–3.85 Å
Ca ×4 at 0.0000 0.0182 0.2500; neighbours 4 O at 2.27–2.29 Å
O ×8 at 0.9038 0.1766 0.9883; neighbours 2 Ca at 2.27–2.29 Å, 5 Cs at 2.88–3.85 Å
Volume 121.3 Å³ per formula unit, formation energy -932 kJ/mol

---

### Tb6RhBr10
Space group P-1 (No. 2), 17 atoms in the conventional cell
Cell: a = 7.223 Å, b = 9.037 Å, c = 9.050 Å, α = 108.76 °, β = 97.14 °, γ = 106.36 °
Tb ×2 at 0.6244 0.8566 0.8155; neighbours 5 Br at 2.81–3.00 Å
Tb ×2 at 0.9778 0.3059 0.0981; neighbours 5 Br at 2.82–3.01 Å
Tb ×2 at 0.1246 0.0433 0.7476; neighbours 5 Br at 2.89–2.97 Å
Rh ×1 at 0.0000 0.0000 0.0000
Br ×2 at 0.6267 0.5295 0.7207; neighbours 2 Tb at 2.81 Å
Br ×2 at 0.5526 0.1823 0.9119; neighbours 4 Tb at 2.97–3.01 Å
Br ×2 at 0.1985 0.7294 0.6369; neighbours 3 Tb at 2.91–3.00 Å
Br ×2 at 0.0911 0.3716 0.8219; neighbours 3 Tb at 2.91–2.97 Å
Br ×2 at 0.7333 0.9148 0.5361; neighbours 3 Tb at 2.89–2.97 Å
Volume 521.5 Å³ per formula unit, formation energy -2935 kJ/mol

---

### Na10Sc2Ta6Si11SO48
Space group P1 (No. 1), 234 atoms in the conventional cell
Cell: a = 8.911 Å, b = 15.405 Å, c = 22.090 Å, α = 89.82 °, β = 89.78 °, γ = 89.88 °
Na: neighbours 5 to 8 O at 2.26–3.05 Å
Sc: neighbours 6 O at 1.98–2.37 Å
Ta: neighbours 6 O at 1.85–2.27 Å
Si: neighbours 4 O at 1.57–1.68 Å
S: neighbours 4 O at 1.44–1.49 Å
O: neighbours 0 to 1 S at 1.44–1.49 Å, 0 to 1 Ta at 1.85–2.27 Å, 0 to 1 Si at 1.57–1.68 Å, 0 to 3 Na at 2.26–3.05 Å, 0 to 1 Sc at 1.98–2.37 Å
Volume 1010.7 Å³ per formula unit, formation energy -22206 kJ/mol

---

### Pr5Sn3
Space group P6_3/mcm (No. 193), 16 atoms in the conventional cell
Cell: a = 9.275 Å, c = 6.677 Å
Pr ×4 at 0.6667 0.3333 0.0000; neighbours 6 Sn at 3.31 Å, 8 Pr at 3.34–3.93 Å
Pr ×6 at 0.7531 0.7531 0.7500; neighbours 5 Sn at 3.18–3.60 Å, 10 Pr at 3.93–4.05 Å
Sn ×6 at 0.3916 0.3916 0.7500; neighbours 9 Pr at 3.18–3.60 Å
Volume 248.7 Å³ per formula unit, formation energy -643 kJ/mol

---

### KEuFeHfO6
Space group F-43m (No. 216), 40 atoms in the conventional cell
Cell: a = 7.776 Å
K ×4 at 0.5000 0.0000 0.5000; neighbours 12 O at 2.75 Å
Eu ×4 at 0.0000 0.0000 0.5000; neighbours 12 O at 2.75 Å
Hf ×4 at 0.2500 0.7500 0.7500; neighbours 6 O at 2.03 Å
Fe ×4 at 0.2500 0.7500 0.2500; neighbours 6 O at 1.86 Å
O ×24 at 0.9889 0.2500 0.2500; neighbours 1 Fe at 1.86 Å, 1 Hf at 2.03 Å, 2 K at 2.75 Å, 2 Eu at 2.75 Å
Volume 117.5 Å³ per formula unit, formation energy -2479 kJ/mol